# Crystal structures (computed, ±5 kJ/mol per atom)

### BeEr3CrS7
Space group P6_3 (No. 173), 24 atoms in the conventional cell
Cell: a = 9.447 Å, c = 5.949 Å
Er ×6 at 0.8483 0.2413 0.7712; neighbours 7 S at 2.64–2.93 Å
Be ×2 at 0.6667 0.3333 0.3558; neighbours 4 S at 2.09 Å
Cr ×2 at 0.0000 0.0000 0.9454; neighbours 6 S at 2.39–2.43 Å
S ×6 at 0.9040 0.1348 0.1898; neighbours 2 Cr at 2.39–2.43 Å, 3 Er at 2.80–2.93 Å
S ×6 at 0.5795 0.0995 0.4931; neighbours 1 Be at 2.10 Å, 3 Er at 2.64–2.84 Å
S ×2 at 0.6667 0.3333 0.0046; neighbours 1 Be at 2.09 Å, 3 Er at 2.67 Å
Volume 229.9 Å³ per formula unit, formation energy -2171 kJ/mol

### BeCrFe2
Space group Pm (No. 6), 4 atoms in the conventional cell
Cell: a = 2.408 Å, b = 3.904 Å, c = 4.634 Å, β = 101.23 °
Be ×1 at 0.6075 0.0000 0.7606; neighbours 8 Fe at 2.34–2.89 Å, 4 Cr at 2.46–2.72 Å
Cr ×1 at 0.8957 0.5000 0.5017; neighbours 8 Fe at 2.30–2.83 Å, 2 Cr at 2.41 Å, 4 Be at 2.46–2.72 Å
Fe ×1 at 0.1357 0.0000 0.2522; neighbours 4 Be at 2.38–2.89 Å, 4 Cr at 2.40–2.77 Å, 6 Fe at 2.41–2.81 Å
Fe ×1 at 0.3610 0.5000 0.9856; neighbours 4 Cr at 2.30–2.83 Å, 4 Be at 2.34–2.73 Å, 6 Fe at 2.41–2.81 Å
Volume 42.7 Å³ per formula unit, formation energy 39 kJ/mol

### BeGd3CrS7
Space group P6_3 (No. 173), 24 atoms in the conventional cell
Cell: a = 9.570 Å, c = 5.971 Å
Gd ×6 at 0.8459 0.2384 0.7690; neighbours 8 S at 2.68–3.69 Å
Be ×2 at 0.6667 0.3333 0.3551; neighbours 4 S at 2.08–2.10 Å
Cr ×2 at 0.0000 0.0000 0.9517; neighbours 6 S at 2.40–2.44 Å
S ×6 at 0.9072 0.1351 0.1963; neighbours 2 Cr at 2.40–2.44 Å, 4 Gd at 2.85–3.69 Å
S ×6 at 0.5777 0.1000 0.4864; neighbours 1 Be at 2.10 Å, 3 Gd at 2.68–2.89 Å
S ×2 at 0.6667 0.3333 0.0061; neighbours 1 Be at 2.08 Å, 3 Gd at 2.71 Å
Volume 236.8 Å³ per formula unit, formation energy -2159 kJ/mol

### BeCrIr2
Space group Immm (No. 71), 8 atoms in the conventional cell
Cell: a = 2.772 Å, b = 4.385 Å, c = 8.119 Å
Be ×2 at 0.5000 0.0000 0.5000; neighbours 4 Ir at 2.26 Å, 4 Cr at 2.59 Å
Cr ×2 at 0.0000 0.5000 0.5000; neighbours 4 Be at 2.59 Å, 8 Ir at 2.66–2.83 Å, 2 Cr at 2.77 Å
Ir ×4 at 0.0000 0.0000 0.2801; neighbours 2 Be at 2.26 Å, 6 Ir at 2.64–2.77 Å, 4 Cr at 2.66–2.83 Å
Volume 49.3 Å³ per formula unit, formation energy -68 kJ/mol

### BeCrMn2
Space group Fm-3m (No. 225), 16 atoms in the conventional cell
Cell: a = 5.571 Å
Mn ×8 at 0.7500 0.7500 0.2500; neighbours 4 Cr at 2.41 Å, 4 Be at 2.41 Å, 6 Mn at 2.79 Å
Be ×4 at 0.0000 0.5000 0.5000; neighbours 8 Mn at 2.41 Å, 6 Cr at 2.79 Å
Cr ×4 at 0.0000 0.5000 0.0000; neighbours 8 Mn at 2.41 Å, 6 Be at 2.79 Å
Volume 43.2 Å³ per formula unit, formation energy -8 kJ/mol

### Be4CrMo
Space group P-3m1 (No. 164), 12 atoms in the conventional cell
Cell: a = 4.347 Å, c = 7.103 Å
Be ×1 at 0.0000 0.0000 0.0000; neighbours 6 Be at 2.15 Å, 6 Cr at 2.55 Å
Be ×1 at 0.0000 0.0000 0.5000; neighbours 6 Be at 2.23 Å, 6 Mo at 2.55 Å
Be ×6 at 0.8300 0.1700 0.7570; neighbours 6 Be at 2.13–2.23 Å, 3 Cr at 2.49–2.53 Å, 3 Mo at 2.57–2.60 Å
Cr ×2 at 0.3333 0.6667 0.9387; neighbours 12 Be at 2.49–2.55 Å, 1 Mo at 2.65 Å, 3 Cr at 2.66 Å
Mo ×2 at 0.6667 0.3333 0.4350; neighbours 12 Be at 2.55–2.60 Å, 1 Cr at 2.65 Å, 3 Mo at 2.67 Å
Volume 58.1 Å³ per formula unit, formation energy -135 kJ/mol